## Crystal structures (calculated, ±0.05 eV/atom)

### K2LiNdI6
Space group Fm-3m (No. 225), 40 atoms in the conventional cell
Cell: a = 11.844 Å
K ×8 at 0.7500 0.2500 0.2500; neighbours 12 I at 4.19 Å
Li ×4 at 0.5000 0.0000 0.0000; neighbours 6 I at 2.88 Å
Nd ×4 at 0.5000 0.5000 0.0000; neighbours 6 I at 3.04 Å
I ×24 at 0.2568 0.0000 0.0000; neighbours 1 Li at 2.88 Å, 1 Nd at 3.04 Å, 4 K at 4.19 Å
Volume 415.4 Å³ per formula unit, formation energy -1.544 eV/atom

---

### Ca3Ga8
Space group Immm (No. 71), 22 atoms in the conventional cell
Cell: a = 4.272 Å, b = 4.276 Å, c = 25.632 Å
Ca ×2 at 0.0000 0.0000 0.0000; neighbours 12 Ga at 3.23–3.26 Å, 8 Ca at 4.27 Å
Ca ×4 at 0.0000 0.5000 0.8552; neighbours 14 Ga at 3.24–3.45 Å, 6 Ca at 4.27 Å
Ga ×4 at 0.5000 0.5000 0.7503; neighbours 8 Ga at 2.62–3.02 Å, 4 Ca at 3.43 Å
Ga ×4 at 0.5000 0.5000 0.9519; neighbours 3 Ga at 2.45–2.46 Å, 6 Ca at 3.26 Å
Ga ×4 at 0.0000 0.5000 0.5944; neighbours 3 Ga at 2.45–2.46 Å, 6 Ca at 3.23–3.29 Å
Ga ×4 at 0.0000 0.5000 0.6905; neighbours 5 Ga at 2.46–2.63 Å, 4 Ca at 3.24 Å
Volume 234.1 Å³ per formula unit, formation energy -0.464 eV/atom

---

### SrHgO2
Space group P3_221 (No. 154), 12 atoms in the conventional cell
Cell: a = 3.815 Å, c = 18.967 Å
Sr ×3 at 0.3292 0.0000 0.6667; neighbours 6 O at 2.51 Å
Hg ×3 at 0.6646 0.6646 0.5000; neighbours 2 O at 1.95 Å
O ×6 at 0.6668 0.6625 0.3970; neighbours 1 Hg at 1.95 Å, 3 Sr at 2.51 Å
Volume 79.7 Å³ per formula unit, formation energy -1.915 eV/atom